# Crystal structures (computed, from a machine-learned potential, ±6 kJ/mol per atom)

Sc2OsIr
Space group P4/mmm (No. 123), 4 atoms in the conventional cell
Cell: a = 4.520 Å, c = 3.194 Å
Sc ×2 at 0.0000 0.5000 0.5000; neighbours 4 Os at 2.77 Å, 4 Ir at 2.77 Å, 6 Sc at 3.19 Å
Ir ×1 at 0.0000 0.0000 0.0000; neighbours 8 Sc at 2.77 Å, 2 Ir at 3.19 Å, 4 Os at 3.20 Å
Os ×1 at 0.5000 0.5000 0.0000; neighbours 8 Sc at 2.77 Å, 2 Os at 3.19 Å, 4 Ir at 3.20 Å
Volume 65.3 Å³ per formula unit, formation energy -260 kJ/mol

---

HgHClO4
Space group Pbcm (No. 57), 28 atoms in the conventional cell
Cell: a = 4.551 Å, b = 11.451 Å, c = 7.191 Å
Hg ×4 at 0.4324 0.7500 0.0000; neighbours 6 O at 2.04–2.72 Å
H ×4 at 0.4584 0.4062 0.2500; neighbours 1 O at 0.98 Å
Cl ×4 at 0.9992 0.0605 0.2500; neighbours 3 O at 1.49 Å
O ×4 at 0.4224 0.8348 0.2500; neighbours 1 H at 0.98 Å, 2 Hg at 2.04 Å
O ×8 at 0.9333 0.8678 0.9169; neighbours 1 Cl at 1.49 Å, 2 Hg at 2.71 Å
O ×4 at 0.3286 0.5480 0.2500; neighbours 1 Cl at 1.50 Å
Volume 93.7 Å³ per formula unit, formation energy -249 kJ/mol

---

Li2CoP2O7
Space group P-1 (No. 2), 24 atoms in the conventional cell
Cell: a = 5.108 Å, b = 6.123 Å, c = 8.528 Å, α = 71.97 °, β = 86.64 °, γ = 84.54 °
Li ×2 at 0.7971 0.2087 0.4606; neighbours 5 O at 2.00–2.19 Å
Li ×2 at 0.6981 0.0610 0.8409; neighbours 4 O at 1.92–2.23 Å
Co ×2 at 0.7567 0.5643 0.7357; neighbours 6 O at 1.98–2.33 Å
P ×2 at 0.7893 0.2014 0.1291; neighbours 4 O at 1.50–1.62 Å
P ×2 at 0.7137 0.7422 0.3515; neighbours 4 O at 1.50–1.63 Å
O ×2 at 0.9265 0.7985 0.8280; neighbours 1 P at 1.52 Å, 1 Li at 1.92 Å, 1 Co at 2.11 Å
O ×2 at 0.8932 0.5392 0.3408; neighbours 1 P at 1.50 Å, 1 Co at 1.98 Å, 1 Li at 2.06 Å
O ×2 at 0.7344 0.2900 0.9478; neighbours 1 P at 1.51 Å, 1 Li at 1.92 Å, 1 Co at 2.06 Å
O ×2 at 0.7942 0.8435 0.4813; neighbours 1 P at 1.52 Å, 2 Li at 2.14–2.19 Å, 1 Co at 2.32 Å
O ×2 at 0.7381 0.9315 0.1692; neighbours 2 P at 1.62 Å, 1 Li at 2.23 Å
O ×2 at 0.5788 0.2964 0.6374; neighbours 1 P at 1.53 Å, 2 Li at 1.97–2.00 Å, 1 Co at 2.33 Å
O ×2 at 0.5978 0.2861 0.2417; neighbours 1 P at 1.50 Å, 1 Co at 1.98 Å, 1 Li at 2.08 Å
Volume 126.2 Å³ per formula unit, formation energy -2780 kJ/mol

---

NaAc2Sn
Space group Fm-3m (No. 225), 16 atoms in the conventional cell
Cell: a = 8.136 Å
Na ×4 at 0.0000 0.0000 0.0000; neighbours 8 Ac at 3.52 Å
Ac ×8 at 0.7500 0.7500 0.2500; neighbours 4 Na at 3.52 Å, 4 Sn at 3.52 Å, 6 Ac at 4.07 Å
Sn ×4 at 0.0000 0.5000 0.0000; neighbours 8 Ac at 3.52 Å
Volume 134.7 Å³ per formula unit, formation energy -134 kJ/mol

---

Li7Bi2P7O24
Space group P2/c (No. 13), 80 atoms in the conventional cell
Cell: a = 15.278 Å, b = 5.154 Å, c = 12.411 Å, β = 93.96 °
Li ×4 at 0.9494 0.7887 0.9766; neighbours 4 O at 1.94–2.04 Å
Li ×4 at 0.8717 0.7948 0.5804; neighbours 4 O at 1.96–2.06 Å
Li ×4 at 0.5762 0.9670 0.9422; neighbours 4 O at 1.94–2.09 Å
Li ×2 at 0.5000 0.6813 0.7500; neighbours 4 O at 1.95–2.10 Å
Bi ×4 at 0.7272 0.6784 0.7854; neighbours 7 O at 2.21–2.87 Å
P ×2 at 0.0000 0.5302 0.7500; neighbours 4 O at 1.48–1.59 Å
P ×4 at 0.8745 0.1834 0.8443; neighbours 4 O at 1.50–1.59 Å
P ×4 at 0.7512 0.2904 0.5602; neighbours 4 O at 1.49–1.63 Å
P ×4 at 0.6015 0.1621 0.6857; neighbours 4 O at 1.50–1.63 Å
O ×4 at 0.9850 0.6696 0.6457; neighbours 1 P at 1.48 Å, 2 Li at 1.97 Å
O ×4 at 0.9189 0.3371 0.7512; neighbours 2 P at 1.59 Å
O ×4 at 0.9378 0.1753 0.9422; neighbours 1 P at 1.50 Å, 3 Li at 1.94–2.06 Å
O ×4 at 0.8524 0.9173 0.7976; neighbours 1 P at 1.52 Å, 1 Bi at 2.27 Å
O ×4 at 0.8348 0.1497 0.5448; neighbours 1 P at 1.49 Å, 2 Li at 1.96–2.02 Å
O ×4 at 0.7915 0.3363 0.8645; neighbours 1 P at 1.53 Å, 1 Bi at 2.21 Å
O ×4 at 0.7654 0.5625 0.6059; neighbours 1 P at 1.52 Å, 1 Li at 2.06 Å, 1 Bi at 2.42 Å
O ×4 at 0.7019 0.1299 0.6519; neighbours 2 P at 1.63 Å, 1 Bi at 2.87 Å
O ×4 at 0.5975 0.9667 0.7779; neighbours 1 P at 1.53 Å, 2 Li at 2.09–2.10 Å, 1 Bi at 2.47 Å
O ×4 at 0.6856 0.7224 0.9608; neighbours 1 P at 1.54 Å, 1 Li at 2.09 Å, 1 Bi at 2.32 Å
O ×4 at 0.5944 0.4398 0.7251; neighbours 1 P at 1.52 Å, 1 Li at 1.95 Å, 1 Bi at 2.45 Å
O ×4 at 0.5426 0.0925 0.5887; neighbours 1 P at 1.50 Å, 2 Li at 1.94 Å
Volume 487.5 Å³ per formula unit, formation energy -9328 kJ/mol

---

Mg2MnP2O8
Space group P2_1/c (No. 14), 26 atoms in the conventional cell
Cell: a = 5.074 Å, b = 8.374 Å, c = 8.934 Å, β = 121.16 °
Mg ×4 at 0.9877 0.6403 0.8927; neighbours 5 O at 1.96–2.15 Å
Mn ×2 at 0.0000 0.5000 0.5000; neighbours 6 O at 2.12–2.26 Å
P ×4 at 0.3313 0.6983 0.2979; neighbours 4 O at 1.52–1.55 Å
O ×4 at 0.2724 0.6522 0.4440; neighbours 1 P at 1.53 Å, 1 Mn at 2.12 Å, 1 Mg at 2.15 Å
O ×4 at 0.6744 0.7057 0.3640; neighbours 1 P at 1.52 Å, 1 Mg at 1.96 Å, 1 Mn at 2.26 Å
O ×4 at 0.1729 0.8631 0.2385; neighbours 1 P at 1.55 Å, 1 Mg at 2.03 Å, 1 Mn at 2.17 Å
O ×4 at 0.1787 0.5791 0.1449; neighbours 1 P at 1.54 Å, 2 Mg at 1.98–2.01 Å
Volume 162.4 Å³ per formula unit, formation energy -3551 kJ/mol


# Crystal structures (±0.05 eV per atom)

### CuSm3GeSe7
Space group P6_3 (No. 173), 24 atoms in the conventional cell
Cell: a = 10.403 Å, c = 5.998 Å
Sm ×6 at 0.8705 0.6442 0.2516; neighbours 8 Se at 2.90–3.23 Å
Cu ×2 at 0.0000 0.0000 0.2186; neighbours 3 Se at 2.37 Å
Ge ×2 at 0.3333 0.6667 0.3368; neighbours 4 Se at 2.31–2.36 Å
Se ×6 at 0.8358 0.0954 0.7339; neighbours 1 Cu at 2.37 Å, 4 Sm at 2.90–3.23 Å
Se ×2 at 0.3333 0.6667 0.9516; neighbours 1 Ge at 2.31 Å, 3 Sm at 3.09 Å
Se ×6 at 0.4202 0.5170 0.4966; neighbours 1 Ge at 2.36 Å, 3 Sm at 2.95–3.12 Å
Volume 281.1 Å³ per formula unit, formation energy -18.41 eV per formula unit

### ScCu3
Space group I4/mmm (No. 139), 8 atoms in the conventional cell
Cell: a = 3.898 Å, c = 7.412 Å
Sc ×2 at 0.0000 0.0000 0.0000; neighbours 14 Cu at 2.69–3.71 Å, 4 Sc at 3.90 Å
Cu ×4 at 0.0000 0.5000 0.2500; neighbours 8 Cu at 2.69–2.76 Å, 4 Sc at 2.69 Å
Cu ×2 at 0.0000 0.0000 0.5000; neighbours 8 Cu at 2.69 Å, 6 Sc at 2.76–3.71 Å
Volume 56.3 Å³ per formula unit, formation energy -0.57 eV per formula unit

### MgIn2S4
Space group Pnma (No. 62), 28 atoms in the conventional cell
Cell: a = 12.814 Å, b = 7.552 Å, c = 6.286 Å
Mg ×4 at 0.0986 0.7500 0.4271; neighbours 4 S at 2.38–2.44 Å
In ×4 at 0.0000 0.5000 0.0000; neighbours 6 S at 2.54–2.66 Å
In ×4 at 0.2283 0.2500 0.4936; neighbours 6 S at 2.53–2.75 Å
S ×8 at 0.1696 0.5004 0.2335; neighbours 1 Mg at 2.42 Å, 3 In at 2.61–2.75 Å
S ×4 at 0.0727 0.2500 0.7424; neighbours 1 Mg at 2.44 Å, 3 In at 2.53–2.66 Å
S ×4 at 0.0915 0.7500 0.8058; neighbours 1 Mg at 2.38 Å, 3 In at 2.54–2.59 Å
Volume 152.1 Å³ per formula unit, formation energy -6.82 eV per formula unit

### Gd6Ta4Al43
Space group P6_3/mcm (No. 193), 106 atoms in the conventional cell
Cell: a = 11.066 Å, c = 17.807 Å
Gd ×12 at 0.5293 0.0000 0.0960; neighbours 15 Al at 3.05–3.47 Å, 1 Gd at 3.48 Å, 1 Ta at 3.52 Å
Ta ×6 at 0.7282 0.0000 0.2500; neighbours 10 Al at 2.61–2.75 Å, 2 Gd at 3.52 Å
Ta ×2 at 0.0000 0.0000 0.0000; neighbours 12 Al at 2.70–2.88 Å
Al ×24 at 0.7636 0.6046 0.3373; neighbours 6 Al at 2.72–2.89 Å, 1 Ta at 2.75 Å, 2 Gd at 3.05–3.34 Å
Al ×12 at 0.7528 0.2472 0.5000; neighbours 6 Al at 2.74–2.86 Å, 4 Gd at 3.12–3.41 Å
Al ×12 at 0.5552 0.4062 0.2500; neighbours 1 Ta at 2.72 Å, 7 Al at 2.74–2.86 Å, 2 Gd at 3.09 Å
Al ×12 at 0.7444 0.7444 0.0298; neighbours 9 Al at 2.74–3.02 Å, 1 Ta at 2.88 Å, 2 Gd at 3.25–3.27 Å
Al ×12 at 0.1590 0.0000 0.6150; neighbours 2 Ta at 2.70 Å, 7 Al at 2.75–2.94 Å, 1 Gd at 3.47 Å
Al ×8 at 0.3333 0.6667 0.3746; neighbours 9 Al at 2.72–2.84 Å, 3 Gd at 3.25 Å
Al ×6 at 0.1477 0.0000 0.2500; neighbours 2 Ta at 2.61 Å, 10 Al at 2.83–2.94 Å
Volume 944.1 Å³ per formula unit, formation energy -17.91 eV per formula unit